## Relaxed crystal structures (computed, machine-learned potential, ±0.05 eV/atom)

### Ba3Ni6V2P4O24
Space group P1 (No. 1), 39 atoms in the conventional cell
Cell: a = 4.856 Å, b = 9.441 Å, c = 10.625 Å, α = 100.43 °, β = 103.21 °, γ = 90.03 °
Ba ×1; neighbours 12 O at 2.81–3.14 Å
Ba ×1; neighbours 12 O at 2.85–3.06 Å
Ba ×1; neighbours 12 O at 2.81–3.16 Å
V ×1; neighbours 4 O at 1.66–1.74 Å
V ×1; neighbours 4 O at 1.66–1.74 Å
Ni ×1; neighbours 6 O at 2.01–2.07 Å
Ni ×1; neighbours 6 O at 2.02–2.08 Å
Ni ×1; neighbours 6 O at 2.02–2.08 Å
Ni ×1; neighbours 6 O at 2.02–2.07 Å
Ni ×1; neighbours 6 O at 2.03–2.07 Å
Ni ×1; neighbours 6 O at 2.02–2.07 Å
P ×1; neighbours 4 O at 1.51–1.56 Å
P ×1; neighbours 4 O at 1.51–1.56 Å
P ×1; neighbours 4 O at 1.51–1.56 Å
P ×1; neighbours 4 O at 1.51–1.56 Å
O ×1; neighbours 1 P at 1.51 Å, 3 Ba at 2.85–2.91 Å
O ×1; neighbours 1 P at 1.51 Å, 3 Ba at 2.88–2.91 Å
O ×1; neighbours 1 P at 1.51 Å, 3 Ba at 2.81–2.85 Å
O ×1; neighbours 1 P at 1.51 Å, 3 Ba at 2.81–2.86 Å
O ×1; neighbours 1 V at 1.66 Å, 3 Ba at 2.84–2.89 Å
O ×1; neighbours 1 V at 1.66 Å, 3 Ba at 2.85–2.87 Å
O ×1; neighbours 1 P at 1.56 Å, 2 Ni at 2.06 Å, 1 Ba at 3.00 Å
O ×1; neighbours 1 P at 1.56 Å, 2 Ni at 2.06 Å, 1 Ba at 3.16 Å
O ×1; neighbours 1 P at 1.56 Å, 2 Ni at 2.06–2.08 Å, 1 Ba at 3.07 Å
O ×1; neighbours 1 P at 1.56 Å, 2 Ni at 2.06 Å, 1 Ba at 3.01 Å
O ×1; neighbours 1 P at 1.56 Å, 2 Ni at 2.07 Å, 1 Ba at 3.11 Å
O ×1; neighbours 1 P at 1.55 Å, 2 Ni at 2.06 Å, 1 Ba at 3.10 Å
O ×1; neighbours 1 P at 1.56 Å, 2 Ni at 2.07 Å, 1 Ba at 3.05 Å
O ×1; neighbours 1 P at 1.56 Å, 2 Ni at 2.06 Å, 1 Ba at 3.06 Å
O ×1; neighbours 1 P at 1.55 Å, 2 Ni at 2.06–2.08 Å, 1 Ba at 3.11 Å
O ×1; neighbours 1 P at 1.55 Å, 2 Ni at 2.04–2.06 Å, 1 Ba at 3.11 Å
O ×1; neighbours 1 V at 1.73 Å, 2 Ni at 2.03 Å, 1 Ba at 3.05 Å
O ×1; neighbours 1 V at 1.73 Å, 2 Ni at 2.02–2.04 Å, 1 Ba at 3.05 Å
O ×1; neighbours 1 P at 1.56 Å, 2 Ni at 2.05–2.06 Å, 1 Ba at 3.11 Å
O ×1; neighbours 1 V at 1.73 Å, 2 Ni at 2.01–2.03 Å, 1 Ba at 3.05 Å
O ×1; neighbours 1 V at 1.73 Å, 2 Ni at 2.02 Å, 1 Ba at 3.05 Å
O ×1; neighbours 1 P at 1.55 Å, 2 Ni at 2.04–2.06 Å, 1 Ba at 3.14 Å
O ×1; neighbours 1 V at 1.74 Å, 2 Ni at 2.02 Å, 1 Ba at 3.04 Å
O ×1; neighbours 1 V at 1.74 Å, 2 Ni at 2.02 Å, 1 Ba at 3.02 Å
Volume 466.0 Å³ per formula unit, formation energy -2.426 eV/atom

### Al2S3
Space group Cc (No. 9), 20 atoms in the conventional cell
Cell: a = 11.124 Å, b = 6.395 Å, c = 6.985 Å, β = 121.67 °
Al ×4; neighbours 4 S at 2.17–2.29 Å
Al ×4; neighbours 4 S at 2.17–2.30 Å
S ×4; neighbours 3 Al at 2.28 Å
S ×4; neighbours 3 Al at 2.28–2.30 Å
S ×4; neighbours 2 Al at 2.17 Å
Volume 105.7 Å³ per formula unit, formation energy -1.309 eV/atom

### KMg3Si4O12
Space group C2/c (No. 15), 80 atoms in the conventional cell
Cell: a = 5.259 Å, b = 9.025 Å, c = 19.861 Å, β = 95.00 °
K ×4; neighbours 12 O at 3.03–3.11 Å
Mg ×8; neighbours 6 O at 1.96–2.13 Å
Mg ×4; neighbours 6 O at 2.05–2.08 Å
Si ×8; neighbours 4 O at 1.58–1.64 Å
Si ×8; neighbours 4 O at 1.59–1.64 Å
O ×8; neighbours 1 Si at 1.59 Å, 3 Mg at 2.04–2.13 Å
O ×8; neighbours 2 Si at 1.64 Å, 2 K at 3.04–3.11 Å
O ×8; neighbours 1 Si at 1.58 Å, 3 Mg at 2.04–2.13 Å
O ×8; neighbours 2 Si at 1.64 Å, 2 K at 3.03–3.08 Å
O ×8; neighbours 3 Mg at 1.96–2.05 Å
O ×8; neighbours 2 Si at 1.63 Å, 2 K at 3.07 Å
Volume 234.7 Å³ per formula unit, formation energy -3.005 eV/atom

### Co2MnN2
Space group I4/mmm (No. 139), 10 atoms in the conventional cell
Cell: a = 2.819 Å, c = 11.888 Å
Mn ×2; neighbours 2 N at 1.88 Å, 4 Mn at 2.82 Å
Co ×4; neighbours 5 N at 1.96–2.01 Å
N ×4; neighbours 1 Mn at 1.88 Å, 5 Co at 1.96–2.01 Å
Volume 47.2 Å³ per formula unit, formation energy 0.115 eV/atom

### MgAl4H12O12
Space group P1 (No. 1), 29 atoms in the conventional cell
Cell: a = 5.097 Å, b = 7.109 Å, c = 7.178 Å, α = 89.18 °, β = 71.24 °, γ = 69.00 °
Mg ×1; neighbours 1 H at 1.80 Å, 4 O at 1.88–2.09 Å
Al ×1; neighbours 6 O at 1.80–2.11 Å
Al ×1; neighbours 6 O at 1.78–1.98 Å
Al ×1; neighbours 6 O at 1.84–1.96 Å
Al ×1; neighbours 6 O at 1.83–2.01 Å
H ×1; neighbours 1 O at 0.96 Å
H ×1; neighbours 1 O at 0.98 Å
H ×1; neighbours 1 O at 0.97 Å
H ×1; neighbours 1 O at 0.96 Å
H ×1; neighbours 1 O at 0.98 Å
H ×1; neighbours 1 O at 0.96 Å
H ×1; neighbours 1 O at 0.97 Å
H ×1; neighbours 1 Mg at 1.80 Å
H ×1; neighbours 1 O at 0.99 Å
H ×1; neighbours 1 O at 0.97 Å
H ×1; neighbours 1 O at 0.97 Å
H ×1; neighbours 1 O at 0.97 Å
O ×1; neighbours 1 H at 0.96 Å, 2 Al at 1.89 Å
O ×1; neighbours 1 H at 0.98 Å, 2 Al at 1.83–1.87 Å
O ×1; neighbours 1 H at 0.97 Å, 2 Al at 1.98–2.01 Å, 1 Mg at 2.02 Å
O ×1; neighbours 1 H at 0.96 Å, 2 Al at 1.94–2.11 Å, 1 Mg at 2.09 Å
O ×1; neighbours 1 H at 0.98 Å, 2 Al at 1.84 Å
O ×1; neighbours 1 H at 0.96 Å, 2 Al at 1.93 Å
O ×1; neighbours 1 H at 0.97 Å, 2 Al at 1.90–1.95 Å
O ×1; neighbours 2 Al at 1.78–1.80 Å, 1 Mg at 1.88 Å
O ×1; neighbours 1 H at 0.99 Å, 2 Al at 1.85 Å
O ×1; neighbours 1 H at 0.97 Å, 2 Al at 1.88–1.95 Å
O ×1; neighbours 1 H at 0.97 Å, 2 Al at 1.92–1.97 Å
O ×1; neighbours 1 H at 0.97 Å, 2 Al at 1.96–2.00 Å, 1 Mg at 2.07 Å
Volume 228.4 Å³ per formula unit, formation energy -1.936 eV/atom

### Ni2La2O5
Space group C2/c (No. 15), 36 atoms in the conventional cell
Cell: a = 7.811 Å, b = 7.763 Å, c = 7.482 Å, β = 94.90 °
La ×8; neighbours 10 O at 2.39–3.25 Å
Ni ×4; neighbours 4 O at 1.86 Å
Ni ×4; neighbours 6 O at 1.92–2.11 Å
O ×4; neighbours 2 Ni at 1.92 Å, 4 La at 2.42–3.14 Å
O ×8; neighbours 2 Ni at 1.86–2.11 Å, 4 La at 2.39–3.25 Å
O ×8; neighbours 2 Ni at 1.86–2.11 Å, 4 La at 2.44–3.09 Å
Volume 113.0 Å³ per formula unit, formation energy -2.582 eV/atom


## Relaxed crystal structures (±5 kJ/mol per atom)

### Sr3CaZr16P24O96
Space group R-3 (No. 148), 420 atoms in the conventional cell
Cell: a = 8.701 Å, c = 92.721 Å
Sr ×6 at 0.6667 0.3333 0.0829
Sr ×3 at 0.3333 0.6667 0.1667
Ca ×3 at 0.6667 0.3333 0.3333
Zr ×6 at 0.3333 0.6667 0.0064
Zr ×6 at 0.0000 0.0000 0.0885
Zr ×6 at 0.6667 0.3333 0.1723
Zr ×6 at 0.3333 0.6667 0.2561
Zr ×6 at 0.6667 0.3333 0.0454
Zr ×6 at 0.3333 0.6667 0.1291
Zr ×6 at 0.0000 0.0000 0.2128
Zr ×6 at 0.6667 0.3333 0.2967
P ×18 at 0.9480 0.6267 0.0197
P ×18 at 0.6162 0.9579 0.1032
P ×18 at 0.2829 0.2912 0.1870
P ×18 at 0.9498 0.6236 0.2709
O ×18 at 0.2181 0.0651 0.0750
O ×18 at 0.8854 0.3986 0.1589
O ×18 at 0.5523 0.7327 0.2427
O ×18 at 0.2157 0.0583 0.3264
O ×18 at 0.3896 0.5024 0.0181
O ×18 at 0.0572 0.8371 0.1003
O ×18 at 0.7237 0.1705 0.1842
O ×18 at 0.3917 0.5051 0.2679
O ×18 at 0.6623 0.5128 0.0608
O ×18 at 0.3300 0.8455 0.1446
O ×18 at 0.9963 0.1787 0.2284
O ×18 at 0.6651 0.5091 0.3128
O ×18 at 0.8536 0.5345 0.0337
O ×18 at 0.5287 0.8591 0.1172
O ×18 at 0.1952 0.1925 0.2010
O ×18 at 0.8630 0.5243 0.2848
Volume 2026.2 Å³ per formula unit, formation energy -42205 kJ/mol

### NdN3O9
Space group R-3c (No. 167), 312 atoms in the conventional cell
Cell: a = 17.159 Å, c = 14.428 Å
Nd ×6 at 0.3333 0.6667 0.6667; neighbours 12 O at 2.54–2.61 Å
Nd ×18 at 0.0000 0.5347 0.7500; neighbours 12 O at 2.53–2.93 Å
N ×36 at 0.1295 0.7336 0.7510; neighbours 3 O at 1.24–1.27 Å
N ×36 at 0.8196 0.3759 0.7057; neighbours 3 O at 1.23–1.29 Å
O ×36 at 0.0865 0.6963 0.6770; neighbours 1 N at 1.27 Å, 2 Nd at 2.62–2.93 Å
O ×36 at 0.1086 0.6881 0.8231; neighbours 1 N at 1.24 Å, 1 Nd at 2.57 Å
O ×36 at 0.1912 0.8129 0.7482; neighbours 1 N at 1.24 Å, 1 Nd at 2.53 Å
O ×36 at 0.8288 0.4226 0.7789; neighbours 1 N at 1.29 Å, 2 Nd at 2.54–2.62 Å
O ×36 at 0.4124 0.6426 0.0243; neighbours 1 N at 1.23 Å, 1 Nd at 2.61 Å
O ×36 at 0.8858 0.4011 0.6554; neighbours 1 N at 1.23 Å, 1 Nd at 2.54 Å
Volume 153.3 Å³ per formula unit, formation energy -1275 kJ/mol

### NaBO2
Space group R-3c (No. 167), 72 atoms in the conventional cell
Cell: a = 11.844 Å, c = 6.317 Å
Na ×18 at 0.6667 0.7707 0.5833; neighbours 7 O at 2.43–2.58 Å
B ×18 at 0.0000 0.8788 0.7500; neighbours 3 O at 1.31–1.41 Å
O ×18 at 0.4500 0.6667 0.4167; neighbours 2 B at 1.41 Å, 2 Na at 2.46 Å
O ×18 at 0.1019 0.6667 0.4167; neighbours 1 B at 1.31 Å, 5 Na at 2.43–2.58 Å
Volume 42.6 Å³ per formula unit, formation energy -984 kJ/mol

### Ba11C2N10
Space group P4_2/mnm (No. 136), 46 atoms in the conventional cell
Cell: a = 16.152 Å, c = 4.107 Å
Ba ×2 at 0.5000 0.5000 0.5000; neighbours 6 N at 2.84–2.98 Å
Ba ×8 at 0.9802 0.7922 0.5000; neighbours 5 N at 2.60–2.98 Å
Ba ×4 at 0.6748 0.6748 0.5000; neighbours 6 N at 2.75–3.15 Å
Ba ×8 at 0.3821 0.8824 0.5000; neighbours 4 N at 2.69–3.05 Å
C ×4 at 0.3216 0.6784 0.5000; neighbours 2 N at 1.23 Å
N ×4 at 0.0948 0.9052 0.5000; neighbours 6 Ba at 2.60–2.98 Å
N ×8 at 0.4639 0.1877 0.5000; neighbours 6 Ba at 2.69–3.15 Å
N ×4 at 0.2676 0.7324 0.5000; neighbours 1 C at 1.23 Å, 4 Ba at 2.95–3.05 Å
N ×4 at 0.3758 0.6242 0.5000; neighbours 1 C at 1.24 Å, 5 Ba at 2.84–2.98 Å
Volume 535.7 Å³ per formula unit, formation energy -1412 kJ/mol

### Tm6Nb4Al43
Space group P6_3/mcm (No. 193), 106 atoms in the conventional cell
Cell: a = 11.018 Å, c = 17.671 Å
Tm ×12 at 0.0000 0.4703 0.0960; neighbours 15 Al at 3.03–3.45 Å, 1 Tm at 3.46 Å, 1 Nb at 3.48 Å
Nb ×2 at 0.0000 0.0000 0.0000; neighbours 12 Al at 2.68–2.88 Å
Nb ×6 at 0.0000 0.2730 0.2500; neighbours 10 Al at 2.61–2.75 Å, 2 Tm at 3.48 Å
Al ×12 at 0.5933 0.4443 0.2500; neighbours 1 Nb at 2.70 Å, 7 Al at 2.73–2.86 Å, 2 Tm at 3.07 Å
Al ×12 at 0.0000 0.8414 0.6152; neighbours 2 Nb at 2.68 Å, 7 Al at 2.74–2.92 Å, 1 Tm at 3.45 Å
Al ×12 at 0.4944 0.2472 0.0000; neighbours 6 Al at 2.72–2.85 Å, 4 Tm at 3.11–3.39 Å
Al ×6 at 0.0000 0.8515 0.2500; neighbours 2 Nb at 2.61 Å, 10 Al at 2.83–2.92 Å
Al ×8 at 0.6667 0.3333 0.1247; neighbours 9 Al at 2.70–2.83 Å, 3 Tm at 3.24 Å
Al ×12 at 0.0000 0.7429 0.0295; neighbours 9 Al at 2.72–3.02 Å, 1 Nb at 2.88 Å, 2 Tm at 3.22 Å
Al ×24 at 0.3959 0.2368 0.1614; neighbours 6 Al at 2.70–2.86 Å, 1 Nb at 2.75 Å, 2 Tm at 3.03–3.31 Å
Volume 929.0 Å³ per formula unit, formation energy -1785 kJ/mol

### NaHfTaSiP2O12
Space group Cc (No. 9), 216 atoms in the conventional cell
Cell: a = 15.188 Å, b = 8.775 Å, c = 22.294 Å, β = 90.09 °
Na ×4 at 0.0066 0.0024 0.5011; neighbours 6 O at 2.38–2.58 Å
Na ×4 at 0.6716 0.0037 0.1674; neighbours 6 O at 2.39–2.62 Å
Na ×4 at 0.3325 0.0003 0.8344; neighbours 6 O at 2.41–2.56 Å
Hf ×4 at 0.9987 0.0005 0.6435; neighbours 6 O at 1.96–2.09 Å
Hf ×4 at 0.6674 0.0058 0.3100; neighbours 6 O at 1.93–2.13 Å
Hf ×4 at 0.3306 0.9988 0.9766; neighbours 6 O at 1.94–2.12 Å
Ta ×4 at 0.5000 0.5033 0.3557; neighbours 6 O at 1.90–2.02 Å
Ta ×4 at 0.6666 0.9976 0.0222; neighbours 6 O at 1.90–2.02 Å
Ta ×4 at 0.3312 0.0048 0.6890; neighbours 6 O at 1.86–2.07 Å
Si ×4 at 0.3552 0.3507 0.7491; neighbours 4 O at 1.58–1.64 Å
Si ×4 at 0.6644 0.2936 0.4165; neighbours 4 O at 1.59–1.65 Å
Si ×4 at 0.1875 0.8494 0.0821; neighbours 4 O at 1.59–1.66 Å
P ×4 at 0.4947 0.7881 0.7504; neighbours 4 O at 1.51–1.56 Å
P ×4 at 0.1454 0.8582 0.7499; neighbours 4 O at 1.50–1.55 Å
P ×4 at 0.5243 0.8524 0.4166; neighbours 4 O at 1.50–1.56 Å
P ×4 at 0.8133 0.8624 0.4161; neighbours 4 O at 1.51–1.55 Å
P ×4 at 0.3307 0.2880 0.0831; neighbours 4 O at 1.51–1.54 Å
P ×4 at 0.4798 0.8623 0.0839; neighbours 4 O at 1.50–1.55 Å
O ×4 at 0.5057 0.6923 0.6948; neighbours 1 P at 1.51 Å, 1 Hf at 2.04 Å
O ×4 at 0.9027 0.9113 0.6907; neighbours 1 Si at 1.58 Å, 1 Hf at 1.96 Å
O ×4 at 0.5941 0.4022 0.6948; neighbours 1 P at 1.50 Å, 1 Hf at 2.04 Å
O ×4 at 0.4896 0.3166 0.3066; neighbours 1 P at 1.56 Å, 1 Ta at 1.98 Å
O ×4 at 0.0999 0.0776 0.3070; neighbours 1 P at 1.55 Å, 1 Ta at 1.98 Å
O ×4 at 0.4153 0.6082 0.3084; neighbours 1 Si at 1.64 Å, 1 Ta at 1.90 Å
O ×4 at 0.6698 0.1873 0.3591; neighbours 1 Si at 1.59 Å, 1 Hf at 1.93 Å
O ×4 at 0.5705 0.9055 0.3610; neighbours 1 P at 1.50 Å, 1 Hf at 2.06 Å
O ×4 at 0.7608 0.8937 0.3601; neighbours 1 P at 1.51 Å, 1 Hf at 2.05 Å
O ×4 at 0.6559 0.8166 0.9761; neighbours 1 Si at 1.65 Å, 1 Ta at 1.90 Å
O ×4 at 0.7647 0.0751 0.9720; neighbours 1 P at 1.55 Å, 1 Ta at 1.98 Å
O ×4 at 0.5799 0.1103 0.9733; neighbours 1 P at 1.56 Å, 1 Ta at 1.97 Å
O ×4 at 0.3389 0.1918 0.0273; neighbours 1 P at 1.51 Å, 1 Hf at 2.04 Å
O ×4 at 0.2364 0.9125 0.0244; neighbours 1 Si at 1.59 Å, 1 Hf at 1.94 Å
O ×4 at 0.4283 0.9007 0.0283; neighbours 1 P at 1.50 Å, 1 Hf at 2.07 Å
O ×4 at 0.3235 0.8121 0.6396; neighbours 1 P at 1.54 Å, 1 Ta at 2.02 Å
O ×4 at 0.4334 0.0725 0.6404; neighbours 1 P at 1.55 Å, 1 Ta at 1.99 Å
O ×4 at 0.2482 0.1046 0.6416; neighbours 1 Si at 1.66 Å, 1 Ta at 1.86 Å
O ×4 at 0.4096 0.6064 0.5860; neighbours 1 P at 1.52 Å, 1 Hf at 2.08 Å, 1 Na at 2.57 Å
O ×4 at 0.4921 0.3087 0.5877; neighbours 1 P at 1.51 Å, 1 Hf at 2.09 Å, 1 Na at 2.58 Å
O ×4 at 0.0914 0.0795 0.5857; neighbours 1 Si at 1.59 Å, 1 Hf at 2.03 Å, 1 Na at 2.38 Å
O ×4 at 0.5756 0.3971 0.4125; neighbours 1 Si at 1.63 Å, 1 Ta at 1.95 Å, 1 Na at 2.42 Å
O ×4 at 0.5157 0.6772 0.4142; neighbours 1 P at 1.54 Å, 1 Ta at 2.02 Å, 1 Na at 2.47 Å
O ×4 at 0.9031 0.9437 0.4133; neighbours 1 P at 1.54 Å, 1 Ta at 2.02 Å, 1 Na at 2.56 Å
O ×4 at 0.5716 0.1024 0.2547; neighbours 1 P at 1.52 Å, 1 Hf at 2.09 Å, 1 Na at 2.62 Å
O ×4 at 0.6542 0.8129 0.2528; neighbours 1 P at 1.51 Å, 1 Hf at 2.13 Å, 1 Na at 2.55 Å
O ×4 at 0.7582 0.0795 0.2517; neighbours 1 Si at 1.60 Å, 1 Hf at 2.00 Å, 1 Na at 2.39 Å
O ×4 at 0.7462 0.8853 0.0797; neighbours 1 P at 1.54 Å, 1 Ta at 2.02 Å, 1 Na at 2.49 Å
O ×4 at 0.6837 0.1646 0.0789; neighbours 1 Si at 1.62 Å, 1 Ta at 1.95 Å, 1 Na at 2.43 Å
O ×4 at 0.5713 0.9386 0.0808; neighbours 1 P at 1.54 Å, 1 Ta at 2.02 Å, 1 Na at 2.52 Å
O ×4 at 0.2499 0.1001 0.9178; neighbours 1 Si at 1.60 Å, 1 Hf at 2.00 Å, 1 Na at 2.41 Å
O ×4 at 0.3297 0.8075 0.9207; neighbours 1 P at 1.51 Å, 1 Hf at 2.09 Å, 1 Na at 2.56 Å
O ×4 at 0.4342 0.0758 0.9203; neighbours 1 P at 1.51 Å, 1 Hf at 2.12 Å, 1 Na at 2.55 Å
O ×4 at 0.4086 0.8788 0.7473; neighbours 1 P at 1.53 Å, 1 Ta at 2.07 Å, 1 Na at 2.50 Å
O ×4 at 0.3495 0.1640 0.7459; neighbours 1 Si at 1.64 Å, 1 Ta at 1.91 Å, 1 Na at 2.45 Å
O ×4 at 0.2377 0.9310 0.7469; neighbours 1 P at 1.54 Å, 1 Ta at 2.03 Å, 1 Na at 2.50 Å
Volume 247.6 Å³ per formula unit, formation energy -5216 kJ/mol